Crystal structures (calculated, from a machine-learned potential, ±0.03 eV per atom)

### Cd2As2O7
Space group C2/m (No. 12), 22 atoms in the conventional cell
Cell: a = 6.945 Å, b = 9.008 Å, c = 4.842 Å, β = 101.60 °
Cd ×4 at 0.0000 0.3035 0.5000; neighbours 6 O at 2.22–2.34 Å
As ×4 at 0.2726 0.5000 0.0894; neighbours 4 O at 1.66–1.72 Å
O ×8 at 0.7358 0.6546 0.7239; neighbours 1 As at 1.67 Å, 2 Cd at 2.22–2.34 Å
O ×2 at 0.0000 0.0000 0.0000; neighbours 2 As at 1.72 Å
O ×4 at 0.8859 0.5000 0.2172; neighbours 1 As at 1.66 Å, 2 Cd at 2.28 Å
Volume 148.4 Å³ per formula unit, formation energy -16.99 eV per formula unit

---

### Cd5As4O20
Space group C2/c (No. 15), 116 atoms in the conventional cell
Cell: a = 17.915 Å, b = 9.330 Å, c = 10.042 Å, β = 99.36 °
Cd ×4 at 0.0000 0.0912 0.2500; neighbours 6 O at 2.24–2.26 Å
Cd ×8 at 0.3253 0.0705 0.1934; neighbours 5 O at 2.18–2.39 Å
Cd ×8 at 0.1779 0.9596 0.3400; neighbours 6 O at 2.24–2.47 Å
As ×8 at 0.0881 0.8063 0.0625; neighbours 4 O at 1.66–1.73 Å
As ×8 at 0.1519 0.2469 0.1035; neighbours 4 O at 1.68–1.70 Å
O ×8 at 0.1683 0.7179 0.1292; neighbours 1 As at 1.70 Å, 1 Cd at 2.24 Å
O ×8 at 0.0235 0.6685 0.0261; neighbours 1 As at 1.73 Å
O ×8 at 0.0707 0.9111 0.1880; neighbours 1 As at 1.66 Å, 2 Cd at 2.25–2.30 Å
O ×8 at 0.0969 0.8950 0.9214; neighbours 1 As at 1.67 Å, 2 Cd at 2.24 Å
O ×8 at 0.1570 0.2492 0.9368; neighbours 1 As at 1.69 Å, 2 Cd at 2.18–2.24 Å
O ×8 at 0.0623 0.2430 0.1315; neighbours 1 As at 1.68 Å, 1 Cd at 2.26 Å
O ×8 at 0.1976 0.3954 0.1724; neighbours 1 As at 1.70 Å, 2 Cd at 2.20–2.33 Å
O ×8 at 0.1995 0.0995 0.1665; neighbours 1 As at 1.69 Å, 2 Cd at 2.24–2.26 Å
O ×8 at 0.4694 0.9934 0.2152; neighbours 1 O at 1.20 Å
O ×8 at 0.2830 0.0703 0.4968; neighbours 2 Cd at 2.39–2.47 Å
Volume 414.1 Å³ per formula unit, formation energy -27.13 eV per formula unit

---

### Cd2AsO2
Space group P1 (No. 1), 20 atoms in the conventional cell
Cell: a = 6.828 Å, b = 7.053 Å, c = 8.458 Å, α = 105.38 °, β = 110.64 °, γ = 95.87 °
Cd ×1 at 0.8622 0.0851 0.4408; neighbours 2 O at 2.33–2.55 Å, 1 Cd at 2.78 Å
Cd ×1 at 0.1680 0.4043 0.7190; neighbours 1 O at 2.25 Å, 3 Cd at 2.78–2.83 Å
Cd ×1 at 0.9343 0.4954 0.4082; neighbours 1 O at 2.21 Å, 2 Cd at 2.75–2.83 Å
Cd ×1 at 0.6333 0.6548 0.7857; neighbours 1 Cd at 2.79 Å
Cd ×1 at 0.1696 0.7384 0.3025; neighbours 1 O at 2.28 Å, 1 Cd at 2.75 Å
Cd ×1 at 0.3577 0.3945 0.4221; neighbours 3 O at 2.29–2.37 Å
Cd ×1 at 0.5341 0.2473 0.7502; neighbours 1 O at 2.21 Å, 3 Cd at 2.72–2.79 Å
Cd ×1 at 0.3360 0.1847 0.9661; neighbours 1 O at 2.44 Å, 1 Cd at 2.72 Å
As ×1 at 0.3351 0.9009 0.1135; neighbours 2 O at 2.12 Å, 1 As at 2.43 Å
As ×1 at 0.6519 0.7667 0.1243; neighbours 1 O at 1.88 Å, 1 As at 2.43 Å
As ×1 at 0.9325 0.2332 0.9473; neighbours 1 O at 1.87 Å, 1 As at 2.48 Å
As ×1 at 0.8344 0.9167 0.6946; neighbours 1 O at 1.88 Å, 1 As at 2.48 Å
O ×1 at 0.1159 0.7009 0.8605; neighbours 1 O at 1.49 Å, 1 As at 2.13 Å, 1 Cd at 2.25 Å
O ×1 at 0.0723 0.1256 0.2511; neighbours 1 O at 1.49 Å, 2 Cd at 2.30–2.55 Å
O ×1 at 0.8756 0.1654 0.1283; neighbours 1 O at 1.49 Å, 1 As at 1.87 Å
O ×1 at 0.5051 0.1045 0.3758; neighbours 1 O at 1.49 Å, 1 As at 2.12 Å, 2 Cd at 2.33–2.37 Å
O ×1 at 0.0804 0.8079 0.7259; neighbours 1 O at 1.49 Å, 1 As at 1.88 Å
O ×1 at 0.5555 0.5209 0.1493; neighbours 1 O at 1.50 Å, 1 As at 1.88 Å, 1 Cd at 2.44 Å
O ×1 at 0.6039 0.5456 0.3422; neighbours 1 O at 1.50 Å, 2 Cd at 2.21–2.29 Å
O ×1 at 0.4420 0.0074 0.4925; neighbours 1 O at 1.49 Å, 2 Cd at 2.21–2.28 Å
Volume 89.7 Å³ per formula unit, formation energy -0.82 eV per formula unit